## Crystal structures (calculated, from a machine-learned potential, ±0.7 kcal/mol per atom)

SrCuTeF
Space group P4/nmm (No. 129), 8 atoms in the conventional cell, origin choice 2
Cell: a = 4.210 Å, c = 9.174 Å
Sr ×2 at 0.7500 0.7500 0.8543; neighbours 4 F at 2.49 Å, 4 Te at 3.39 Å, 4 Cu at 3.87 Å
Cu ×2 at 0.2500 0.7500 0.5000; neighbours 4 Te at 2.66 Å, 4 Cu at 2.98 Å, 4 Sr at 3.87 Å
Te ×2 at 0.7500 0.7500 0.3228; neighbours 4 Cu at 2.66 Å, 4 Sr at 3.39 Å
F ×2 at 0.2500 0.7500 0.0000; neighbours 4 Sr at 2.49 Å
Volume 81.3 Å³ per formula unit, formation energy -201 kcal/mol

Tl2CuF4
Space group I4/mmm (No. 139), 14 atoms in the conventional cell
Cell: a = 4.163 Å, c = 13.447 Å
Tl ×4 at 0.5000 0.5000 0.8562; neighbours 9 F at 2.84–2.94 Å
Cu ×2 at 0.5000 0.5000 0.5000; neighbours 6 F at 1.89–2.08 Å
F ×4 at 0.5000 0.5000 0.6403; neighbours 1 Cu at 1.89 Å, 5 Tl at 2.90–2.94 Å
F ×4 at 0.0000 0.5000 0.0000; neighbours 2 Cu at 2.08 Å, 4 Tl at 2.84 Å
Volume 116.5 Å³ per formula unit, formation energy -290 kcal/mol

---

## Crystal structures (±3 kJ/mol per atom)

TlCuF3
Space group P4/mmm (No. 123), 5 atoms in the conventional cell
Cell: a = 3.913 Å, c = 4.497 Å
Tl ×1 at 0.5000 0.5000 0.5000; neighbours 12 F at 2.77–2.98 Å
Cu ×1 at 0.0000 0.0000 0.0000; neighbours 6 F at 1.96–2.25 Å
F ×2 at 0.5000 0.0000 0.0000; neighbours 2 Cu at 1.96 Å, 4 Tl at 2.98 Å
F ×1 at 0.0000 0.0000 0.5000; neighbours 2 Cu at 2.25 Å, 4 Tl at 2.77 Å
Volume 68.8 Å³ per formula unit, formation energy -872 kJ/mol

---

Tl2CuF3
Space group P1 (No. 1), 36 atoms in the conventional cell
Cell: a = 5.945 Å, b = 7.378 Å, c = 17.749 Å, α = 89.26 °, β = 81.32 °, γ = 74.10 °
Tl ×1 at 0.5470 0.6513 0.0299; neighbours 4 F at 2.39–2.83 Å
Tl ×1 at 0.2557 0.0400 0.1704; neighbours 5 F at 2.44–2.96 Å
Tl ×1 at 0.9639 0.5875 0.1550; neighbours 4 F at 2.43–2.73 Å
Tl ×1 at 0.9749 0.3934 0.3565; neighbours 4 F at 2.45–2.74 Å
Tl ×1 at 0.6873 0.9382 0.3209; neighbours 4 F at 2.44–3.00 Å
Tl ×1 at 0.6588 0.7394 0.5152; neighbours 4 F at 2.44–2.90 Å
Tl ×1 at 0.3925 0.2836 0.4848; neighbours 4 F at 2.41–2.82 Å
Tl ×1 at 0.3357 0.1010 0.6832; neighbours 5 F at 2.44–2.89 Å
Tl ×1 at 0.0781 0.6313 0.6615; neighbours 5 F at 2.44–2.96 Å
Tl ×1 at 0.9453 0.4328 0.8486; neighbours 4 F at 2.45–2.83 Å
Tl ×1 at 0.7262 0.9634 0.8166; neighbours 5 F at 2.48–2.87 Å
Tl ×1 at 0.3337 0.2417 0.9774; neighbours 5 F at 2.41–3.00 Å
Cu ×1 at 0.6140 0.3069 0.1982; neighbours 2 F at 1.81–1.83 Å
Cu ×1 at 0.3414 0.6282 0.3154; neighbours 2 F at 1.81 Å
Cu ×1 at 0.9584 0.9742 0.9858; neighbours 2 F at 1.83 Å
Cu ×1 at 0.0266 0.0211 0.5159; neighbours 2 F at 1.81 Å
Cu ×1 at 0.7018 0.3557 0.6602; neighbours 2 F at 1.82 Å
Cu ×1 at 0.3394 0.7048 0.8375; neighbours 2 F at 1.80 Å
F ×1 at 0.8281 0.1808 0.9315; neighbours 1 Cu at 1.84 Å, 3 Tl at 2.54–2.84 Å
F ×1 at 0.4229 0.3744 0.1261; neighbours 1 Cu at 1.81 Å, 4 Tl at 2.73–3.00 Å
F ×1 at 0.6747 0.8907 0.1862; neighbours 3 Tl at 2.43–2.49 Å
F ×1 at 0.1760 0.7456 0.2422; neighbours 1 Cu at 1.81 Å, 3 Tl at 2.61–3.00 Å
F ×1 at 0.8207 0.2205 0.2661; neighbours 1 Cu at 1.83 Å, 3 Tl at 2.49–2.86 Å
F ×1 at 0.3217 0.1569 0.2910; neighbours 3 Tl at 2.44 Å
F ×1 at 0.8839 0.1382 0.4386; neighbours 1 Cu at 1.81 Å, 2 Tl at 2.49–2.82 Å
F ×1 at 0.4924 0.5187 0.3926; neighbours 1 Cu at 1.81 Å, 2 Tl at 2.50–2.74 Å
F ×1 at 0.0528 0.5397 0.5321; neighbours 3 Tl at 2.41–2.46 Å
F ×1 at 0.5582 0.4509 0.5790; neighbours 1 Cu at 1.82 Å, 3 Tl at 2.55–2.96 Å
F ×1 at 0.1789 0.9039 0.5917; neighbours 1 Cu at 1.81 Å, 3 Tl at 2.51–2.90 Å
F ×1 at 0.6863 0.8308 0.6447; neighbours 3 Tl at 2.44–2.47 Å
F ×1 at 0.2264 0.8606 0.7647; neighbours 1 Cu at 1.80 Å, 3 Tl at 2.44–2.90 Å
F ×1 at 0.8406 0.2617 0.7421; neighbours 1 Cu at 1.82 Å, 3 Tl at 2.53–2.89 Å
F ×1 at 0.3326 0.1985 0.8361; neighbours 4 Tl at 2.45–2.81 Å
F ×1 at 0.4567 0.5410 0.9077; neighbours 1 Cu at 1.80 Å, 3 Tl at 2.51–2.83 Å
F ×1 at 0.0985 0.7735 0.0405; neighbours 1 Cu at 1.83 Å, 2 Tl at 2.55–2.59 Å
F ×1 at 0.5679 0.9190 0.9543; neighbours 3 Tl at 2.39–2.53 Å
Volume 123.3 Å³ per formula unit, formation energy -870 kJ/mol

---

Tl8Cu4F11
Space group P1 (No. 1), 46 atoms in the conventional cell
Cell: a = 5.678 Å, b = 11.450 Å, c = 14.403 Å, α = 98.24 °, β = 95.32 °, γ = 104.09 °
Tl ×1 at 0.1456 0.8054 0.9748; neighbours 4 F at 2.44–2.78 Å
Tl ×1 at 0.3320 0.5482 0.6914; neighbours 4 F at 2.46–2.65 Å
Tl ×1 at 0.3229 0.3059 0.4379; neighbours 4 F at 2.49–3.00 Å
Tl ×1 at 0.1587 0.0248 0.2028; neighbours 2 Cu at 2.47–2.60 Å, 2 F at 2.52–2.76 Å
Tl ×1 at 0.2496 0.9525 0.5959; neighbours 6 F at 2.53–2.97 Å
Tl ×1 at 0.0328 0.6763 0.3452; neighbours 4 F at 2.45–2.74 Å
Tl ×1 at 0.3938 0.4981 0.2032; neighbours 4 F at 2.49–2.80 Å
Tl ×1 at 0.3574 0.1108 0.9342; neighbours 4 F at 2.63–2.93 Å
Tl ×1 at 0.5528 0.8242 0.2302; neighbours 4 F at 2.43–2.94 Å
Tl ×1 at 0.5459 0.5725 0.9621; neighbours 3 F at 2.40–2.68 Å
Tl ×1 at 0.7820 0.3177 0.6612; neighbours 4 F at 2.42–2.81 Å
Tl ×1 at 0.7730 0.0686 0.4329; neighbours 5 F at 2.58–3.01 Å
Tl ×1 at 0.6140 0.8700 0.8013; neighbours 3 F at 2.44–2.57 Å
Tl ×1 at 0.6371 0.7468 0.5229; neighbours 4 F at 2.39–2.94 Å
Tl ×1 at 0.7165 0.2547 0.2116; neighbours 4 F at 2.40–2.78 Å
Tl ×1 at 0.9159 0.3545 0.9536; neighbours 5 F at 2.49–2.88 Å
Cu ×1 at 0.2265 0.9687 0.3608; neighbours 3 F at 2.08–2.14 Å, 1 Tl at 2.47 Å
Cu ×1 at 0.9271 0.6258 0.1355; neighbours 3 F at 1.84–2.33 Å
Cu ×1 at 0.3403 0.2698 0.7730; neighbours 2 F at 1.83 Å
Cu ×1 at 0.8747 0.0933 0.7331; neighbours 2 F at 1.83 Å
Cu ×1 at 0.9110 0.0271 0.0397; neighbours 2 F at 1.94–2.24 Å, 1 Cu at 2.34 Å
Cu ×1 at 0.2238 0.2018 0.1058; neighbours 2 F at 1.97–2.09 Å, 1 Cu at 2.34 Å, 1 Tl at 2.60 Å
Cu ×1 at 0.9661 0.7043 0.7627; neighbours 2 F at 1.82 Å
Cu ×1 at 0.9469 0.4993 0.4969; neighbours 2 F at 1.81 Å
F ×1 at 0.4576 0.1423 0.7242; neighbours 1 Cu at 1.83 Å, 2 Tl at 2.59–2.70 Å
F ×1 at 0.3165 0.3421 0.0395; neighbours 1 Cu at 1.97 Å, 3 Tl at 2.53–2.93 Å
F ×1 at 0.1550 0.8609 0.7755; neighbours 1 Cu at 1.83 Å, 2 Tl at 2.57–2.97 Å
F ×1 at 0.1046 0.6607 0.5195; neighbours 1 Cu at 1.81 Å, 2 Tl at 2.55–2.94 Å
F ×1 at 0.1592 0.2956 0.2324; neighbours 1 Cu at 2.09 Å, 3 Tl at 2.42–3.00 Å
F ×1 at 0.7705 0.1941 0.0498; neighbours 1 Cu at 2.24 Å, 3 Tl at 2.40–2.63 Å
F ×1 at 0.3436 0.1027 0.4827; neighbours 1 Cu at 2.10 Å, 3 Tl at 2.53–2.71 Å
F ×1 at 0.9074 0.7843 0.1341; neighbours 1 Cu at 1.85 Å, 3 Tl at 2.64–2.78 Å
F ×1 at 0.2563 0.4090 0.8201; neighbours 1 Cu at 1.83 Å, 3 Tl at 2.61–2.88 Å
F ×1 at 0.3882 0.3526 0.6139; neighbours 3 Tl at 2.42–2.49 Å
F ×1 at 0.4289 0.8660 0.4241; neighbours 1 Cu at 2.08 Å, 5 Tl at 2.51–2.94 Å
F ×1 at 0.2835 0.6632 0.0641; neighbours 1 Cu at 2.33 Å, 3 Tl at 2.44–2.85 Å
F ×1 at 0.6189 0.5942 0.3887; neighbours 3 Tl at 2.39–2.80 Å
F ×1 at 0.3753 0.6871 0.8590; neighbours 4 Tl at 2.40–2.65 Å
F ×1 at 0.9254 0.8607 0.4156; neighbours 1 Cu at 2.14 Å, 4 Tl at 2.45–2.94 Å
F ×1 at 0.9219 0.4658 0.1430; neighbours 1 Cu at 1.84 Å, 3 Tl at 2.66–2.83 Å
F ×1 at 0.9194 0.1433 0.8614; neighbours 1 Cu at 1.83 Å, 2 Tl at 2.59–2.74 Å
F ×1 at 0.8321 0.0335 0.6058; neighbours 1 Cu at 1.84 Å, 2 Tl at 2.58–2.76 Å
F ×1 at 0.7682 0.5507 0.7504; neighbours 1 Cu at 1.82 Å, 2 Tl at 2.53–2.81 Å
F ×1 at 0.7978 0.3372 0.4759; neighbours 1 Cu at 1.81 Å, 3 Tl at 2.63–3.01 Å
F ×1 at 0.7202 0.0323 0.2061; neighbours 3 Tl at 2.43–2.54 Å
F ×1 at 0.6030 0.9260 0.9706; neighbours 1 Cu at 1.94 Å, 3 Tl at 2.44–2.88 Å
Volume 445.5 Å³ per formula unit, formation energy -3156 kJ/mol